# Relaxed crystal structure (calculated, from a machine-learned potential, ±0.05 eV per atom)

### DyAgGe
Space group P-62m (No. 189), 9 atoms in the conventional cell
Cell: a = 7.330 Å, c = 3.988 Å
Dy ×3 at 0.0000 0.6103 0.5000
Ag ×2 at 0.6667 0.3333 0.0000
Ag ×1 at 0.0000 0.0000 0.5000
Ge ×3 at 0.7294 0.7294 0.0000
Volume 61.9 Å³ per formula unit, formation energy -1.33 eV per formula unit